Relaxed crystal structures (computed, ±0.03 eV per atom)

### BaO
Space group P6_3/mmc (No. 194), 4 atoms in the conventional cell
Cell: a = 3.764 Å, c = 6.583 Å
Ba ×2 at 0.3333 0.6667 0.2500
O ×2 at 0.0000 0.0000 0.5000
Volume 40.4 Å³ per formula unit, formation energy -5.67 eV per formula unit
Same arrangement of atoms: VS, PdN

### BaO10
Space group P1 (No. 1), 22 atoms in the conventional cell
Cell: a = 4.087 Å, b = 8.056 Å, c = 11.982 Å, α = 92.19 °, β = 96.83 °, γ = 102.91 °
Ba ×1 at 0.1521 0.7550 0.8187
Ba ×1 at 0.6529 0.2553 0.8191
O ×1 at 0.0709 0.7291 0.5502
O ×1 at 0.5432 0.2403 0.5469
O ×1 at 0.5532 0.3578 0.4870
O ×1 at 0.1810 0.8462 0.4953
O ×1 at 0.7817 0.2898 0.0938
O ×1 at 0.5899 0.5650 0.9130
O ×1 at 0.5215 0.5475 0.7266
O ×1 at 0.5037 0.6534 0.3309
O ×1 at 0.0912 0.0649 0.9124
O ×1 at 0.4257 0.8982 0.1388
O ×1 at 0.8609 0.1112 0.3486
O ×1 at 0.7151 0.9461 0.7252
O ×1 at 0.2853 0.4634 0.9118
O ×1 at 0.0389 0.3696 0.1489
O ×1 at 0.7108 0.6066 0.2814
O ×1 at 0.2165 0.4460 0.7253
O ×1 at 0.2264 0.7788 0.0872
O ×1 at 0.7860 0.9639 0.9116
O ×1 at 0.0201 0.0471 0.7257
O ×1 at 0.0729 0.0648 0.3014
Volume 190.5 Å³ per formula unit, formation energy -6.28 eV per formula unit

### BaO6
Space group Pbca (No. 61), 56 atoms in the conventional cell
Cell: a = 7.212 Å, b = 7.228 Å, c = 18.913 Å
Ba ×8 at 0.9993 0.7249 0.3198
O ×8 at 0.2707 0.9519 0.3645
O ×8 at 0.3507 0.8691 0.3093
O ×8 at 0.4003 0.6668 0.4729
O ×8 at 0.4789 0.7782 0.5096
O ×8 at 0.7717 0.0002 0.3669
O ×8 at 0.6508 0.5785 0.3101
Volume 123.2 Å³ per formula unit, formation energy -5.94 eV per formula unit

### BaO
Space group P1 (No. 1), 100 atoms in the conventional cell
Cell: a = 12.691 Å, b = 13.211 Å, c = 13.419 Å, α = 92.98 °, β = 92.95 °, γ = 93.52 °
Ba: neighbours 4 to 7 O at 2.40–3.57 Å
O: neighbours 4 to 7 Ba at 2.40–3.57 Å
Volume 44.8 Å³ per formula unit, formation energy -5.36 eV per formula unit

* * *

Relaxed crystal structure (±3 kJ/mol per atom)

BaO2
Space group Pnma (No. 62), 24 atoms in the conventional cell
Cell: a = 7.669 Å, b = 5.671 Å, c = 9.223 Å
Ba ×4 at 0.1186 0.2500 0.8854; neighbours 11 O at 2.59–3.16 Å
Ba ×4 at 0.0631 0.2500 0.3604; neighbours 11 O at 2.57–3.30 Å
O ×4 at 0.9735 0.2500 0.6315; neighbours 5 Ba at 2.59–2.85 Å
O ×4 at 0.9060 0.2500 0.1138; neighbours 5 Ba at 2.57–2.84 Å
O ×8 at 0.7324 0.4457 0.8934; neighbours 6 Ba at 2.84–3.30 Å
Volume 50.1 Å³ per formula unit, formation energy -429 kJ/mol